## Crystal structures (computed, ±0.03 eV/atom)

Fe3Se4
Space group P-3m1 (No. 164), 7 atoms in the conventional cell
Cell: a = 3.646 Å, c = 11.637 Å
Fe ×2 at 0.0000 0.0000 0.2285
Fe ×1 at 0.0000 0.0000 0.5000
Se ×2 at 0.3333 0.6667 0.3730
Se ×2 at 0.6667 0.3333 0.1207
Volume 134.0 Å³ per formula unit, formation energy -0.249 eV/atom

Fe3Se4
Space group C2/m (No. 12), 14 atoms in the conventional cell
Cell: a = 12.419 Å, b = 3.456 Å, c = 6.112 Å, β = 116.70 °
Fe ×2 at 0.0000 0.0000 0.0000
Fe ×4 at 0.7400 0.0000 0.6919
Se ×4 at 0.6363 0.0000 0.9779
Se ×4 at 0.8954 0.0000 0.5594
Volume 117.2 Å³ per formula unit, formation energy -0.321 eV/atom

FeSe2
Space group Pa-3 (No. 205), 12 atoms in the conventional cell
Cell: a = 5.742 Å
Fe ×4 at 0.0000 0.0000 0.5000
Se ×8 at 0.6227 0.3773 0.8773
Volume 47.3 Å³ per formula unit, formation energy -0.419 eV/atom
Same arrangement of atoms: MnS2, CoTe2, SiP2, NiSe2

Fe7Se8
Space group P3_121 (No. 152), 45 atoms in the conventional cell
Cell: a = 7.353 Å, c = 17.418 Å
Fe ×3 at 0.9850 0.9850 0.0000
Fe ×6 at 0.5051 0.9938 0.0014
Fe ×3 at 0.0000 0.0281 0.1667
Fe ×3 at 0.5291 0.5291 0.5000
Fe ×6 at 0.5240 0.0065 0.1738
Se ×6 at 0.1640 0.3314 0.0741
Se ×6 at 0.1691 0.3358 0.4213
Se ×6 at 0.1630 0.3359 0.7521
Se ×6 at 0.6668 0.3285 0.0850
Volume 271.9 Å³ per formula unit, formation energy -0.299 eV/atom

FeSe
Space group Fm-3m (No. 225), 8 atoms in the conventional cell
Cell: a = 5.280 Å
Fe ×4 at 0.0000 0.5000 0.5000
Se ×4 at 0.0000 0.5000 0.0000
Volume 36.8 Å³ per formula unit, formation energy -0.227 eV/atom
Same arrangement of atoms: BaSe, DyN, CsI, HoSe

Fe3Se4
Space group Imm2 (No. 44), 14 atoms in the conventional cell
Cell: a = 4.914 Å, b = 9.501 Å, c = 6.217 Å
Fe ×4 at 0.0000 0.7557 0.1151
Fe ×2 at 0.0000 0.0000 0.8528
Se ×4 at 0.5000 0.7412 0.2275
Se ×2 at 0.0000 0.0000 0.2330
Se ×2 at 0.5000 0.0000 0.7339
Volume 145.1 Å³ per formula unit, formation energy -0.183 eV/atom